Relaxed crystal structure (computed, machine-learned potential, ±0.7 kcal/mol per atom)

CuCr2V3P6O24
Space group P1 (No. 1), 36 atoms in the conventional cell
Cell: a = 8.186 Å, b = 8.223 Å, c = 8.252 Å, α = 62.20 °, β = 61.82 °, γ = 62.84 °
V ×1; neighbours 6 O at 1.79–2.01 Å
V ×1; neighbours 6 O at 1.89–2.03 Å
V ×1; neighbours 6 O at 1.89–2.04 Å
Cr ×1; neighbours 6 O at 1.97–2.05 Å
Cr ×1; neighbours 6 O at 2.00–2.07 Å
Cu ×1; neighbours 6 O at 1.90–2.31 Å
P ×1; neighbours 4 O at 1.48–1.58 Å
P ×1; neighbours 4 O at 1.48–1.59 Å
P ×1; neighbours 4 O at 1.49–1.58 Å
P ×1; neighbours 4 O at 1.50–1.56 Å
P ×1; neighbours 4 O at 1.49–1.56 Å
P ×1; neighbours 4 O at 1.50–1.56 Å
O ×1; neighbours 1 P at 1.50 Å, 1 V at 1.95 Å
O ×1; neighbours 1 P at 1.51 Å, 1 V at 1.89 Å
O ×1; neighbours 1 P at 1.50 Å, 1 V at 1.91 Å
O ×1; neighbours 1 P at 1.57 Å, 1 V at 2.02 Å, 1 Cr at 2.05 Å
O ×1; neighbours 1 P at 1.48 Å, 1 Cu at 1.97 Å
O ×1; neighbours 1 P at 1.58 Å, 1 V at 1.98 Å, 1 Cr at 2.04 Å
O ×1; neighbours 1 P at 1.57 Å, 1 V at 2.01 Å, 1 Cr at 2.03 Å
O ×1; neighbours 1 P at 1.59 Å, 1 Cr at 2.00 Å, 1 V at 2.01 Å
O ×1; neighbours 1 P at 1.50 Å, 1 V at 1.89 Å
O ×1; neighbours 1 P at 1.58 Å, 1 V at 2.01 Å, 1 Cr at 2.05 Å
O ×1; neighbours 1 P at 1.52 Å, 1 Cr at 1.98 Å, 1 Cu at 2.26 Å
O ×1; neighbours 1 P at 1.49 Å, 1 V at 1.96 Å
O ×1; neighbours 1 P at 1.48 Å, 1 Cu at 1.96 Å
O ×1; neighbours 1 P at 1.56 Å, 1 V at 2.03 Å, 1 Cr at 2.04 Å
O ×1; neighbours 1 P at 1.56 Å, 1 V at 2.04 Å, 1 Cr at 2.07 Å
O ×1; neighbours 1 P at 1.49 Å, 1 Cu at 1.90 Å
O ×1; neighbours 1 P at 1.56 Å, 1 V at 2.02 Å, 1 Cr at 2.05 Å
O ×1; neighbours 1 P at 1.52 Å, 1 Cr at 1.97 Å, 1 Cu at 2.31 Å
O ×1; neighbours 1 P at 1.56 Å, 1 V at 2.03 Å, 1 Cr at 2.04 Å
O ×1; neighbours 1 P at 1.50 Å, 1 V at 1.92 Å
O ×1; neighbours 1 P at 1.55 Å, 1 Cu at 2.01 Å, 1 Cr at 2.04 Å
O ×1; neighbours 1 P at 1.53 Å, 1 V at 1.87 Å
O ×1; neighbours 1 P at 1.54 Å, 1 V at 1.83 Å
O ×1; neighbours 1 P at 1.56 Å, 1 V at 1.79 Å
Volume 412.7 Å³ per formula unit, formation energy -1964 kcal/mol